# Crystal structure (computed, from a machine-learned potential, ±1.2 kcal/mol per atom)

### Rb3Tm
Space group Fm-3m (No. 225), 16 atoms in the conventional cell
Cell: a = 10.479 Å
Rb ×8; neighbours 4 Tm at 4.54 Å, 10 Rb at 4.54–5.24 Å
Rb ×4; neighbours 8 Rb at 4.54 Å
Tm ×4; neighbours 8 Rb at 4.54 Å
Volume 287.7 Å³ per formula unit, formation energy 31 kcal/mol
Same arrangement of atoms: Rb3Tc, K3Dy, Rb3Mg, Mg3Zn